Isostructural Q2Ru3Ge5, Q = Sm, Dy, Ho, Er and Tm, Ibam (No. 72) (calculated, ±0.05 eV/atom)

compound,a (Å),b (Å),c (Å),volume per formula unit (Å³),Q–Ge distance (Å),formation energy from the elements (eV/atom)
Sm2Ru3Ge5,9.858,12.388,5.760,175.9,2.96,-0.705
Dy2Ru3Ge5,9.772,12.376,5.702,172.4,2.95,-0.694
Ho2Ru3Ge5,9.752,12.380,5.687,171.6,2.95,-0.690
Er2Ru3Ge5,9.731,12.384,5.673,170.9,2.95,-0.682
Tm2Ru3Ge5,9.715,12.392,5.662,170.4,2.95,-0.666


Isostructural E2RuGe2, E = Sm, Tb, Dy, Ho and Er, C2/m (No. 12) (±0.05 eV per atom)

- Sm2RuGe2: a 10.860 Å, b 4.294 Å, c 10.340 Å, β 118.9 °, volume per formula unit 105.6 Å³, formation energy -4.22 eV per formula unit
- Tb2RuGe2: a 10.720 Å, b 4.254 Å, c 10.161 Å, β 118.4 °, volume per formula unit 101.9 Å³, formation energy -4.36 eV per formula unit
- Dy2RuGe2: a 10.660 Å, b 4.244 Å, c 10.104 Å, β 118.3 °, volume per formula unit 100.7 Å³, formation energy -4.40 eV per formula unit
- Ho2RuGe2: a 10.608 Å, b 4.236 Å, c 10.051 Å, β 118.1 °, volume per formula unit 99.6 Å³, formation energy -4.43 eV per formula unit
- Er2RuGe2: a 10.568 Å, b 4.224 Å, c 10.006 Å, β 118.0 °, volume per formula unit 98.6 Å³, formation energy -4.46 eV per formula unit


Isostructural G2SeOF2, G = Nd, Sm, Gd, Tb, Dy and Ho, P6_3/m (No. 176) (±0.7 kcal/mol per atom)

- Nd2SeOF2: a 13.662 Å, c 3.849 Å, energy of formation -512 kcal/mol
- Sm2SeOF2: a 13.534 Å, c 3.800 Å, energy of formation -508 kcal/mol
- Gd2SeOF2: a 13.412 Å, c 3.760 Å, energy of formation -510 kcal/mol
- Tb2SeOF2: a 13.335 Å, c 3.734 Å, energy of formation -511 kcal/mol
- Dy2SeOF2: a 13.296 Å, c 3.712 Å, energy of formation -510 kcal/mol
- Ho2SeOF2: a 13.242 Å, c 3.691 Å, energy of formation -511 kcal/mol